# Relaxed crystal structures (calculated, machine-learned potential, ±0.7 kcal/mol per atom)

### K2Ag2GeS4
Space group Fddd (No. 70), 72 atoms in the conventional cell, origin choice 2
Cell: a = 6.325 Å, b = 13.194 Å, c = 20.880 Å
K ×16 at 0.3750 0.3750 0.1878; neighbours 8 S at 3.21–4.03 Å
Ag ×16 at 0.1250 0.1250 0.0497; neighbours 4 S at 2.40–3.09 Å
Ge ×8 at 0.8750 0.8750 0.3750; neighbours 4 S at 2.22 Å
S ×32 at 0.4333 0.0215 0.1856; neighbours 1 Ge at 2.22 Å, 2 Ag at 2.40–3.09 Å, 4 K at 3.21–4.03 Å
Volume 217.8 Å³ per formula unit, formation energy -167 kcal/mol

### K2Ag2GeSe4
Space group Fddd (No. 70), 72 atoms in the conventional cell, origin choice 2
Cell: a = 6.580 Å, b = 13.702 Å, c = 21.689 Å
K ×16 at 0.3750 0.8750 0.6889; neighbours 8 Se at 3.33–4.14 Å
Ag ×16 at 0.3750 0.3750 0.8015; neighbours 4 Se at 2.50–3.19 Å
Ge ×8 at 0.3750 0.8750 0.8750; neighbours 4 Se at 2.36 Å
Se ×32 at 0.6798 0.2680 0.8136; neighbours 1 Ge at 2.36 Å, 2 Ag at 2.50–3.19 Å, 4 K at 3.33–4.14 Å
Volume 244.4 Å³ per formula unit, formation energy -153 kcal/mol